# Crystal structure (computed, from a machine-learned potential, ±0.03 eV/atom)

### Ho2Ru2O7
Space group Fd-3m (No. 227), 88 atoms in the conventional cell, origin choice 2
Cell: a = 10.090 Å
Ho ×16 at 0.7500 0.2500 0.5000; neighbours 8 O at 2.18–2.42 Å
Ru ×16 at 0.2500 0.2500 0.5000; neighbours 6 O at 1.99 Å
O ×48 at 0.1250 0.3372 0.6250; neighbours 2 Ru at 1.99 Å, 2 Ho at 2.42 Å
O ×8 at 0.8750 0.3750 0.3750; neighbours 4 Ho at 2.18 Å
Volume 128.4 Å³ per formula unit, formation energy -2.394 eV/atom